## Relaxed crystal structure (computed, from a machine-learned potential, ±0.03 eV/atom)

CaTiAs2O7
Space group P2_1/c (No. 14), 44 atoms in the conventional cell
Cell: a = 8.180 Å, b = 8.189 Å, c = 10.016 Å, β = 118.88 °
Ca ×4 at 0.7487 0.0340 0.5950; neighbours 7 O at 2.28–2.66 Å
Ti ×4 at 0.2224 0.9215 0.8069; neighbours 5 O at 1.68–2.10 Å
As ×4 at 0.5204 0.7167 0.7273; neighbours 4 O at 1.66–1.74 Å
As ×4 at 0.9242 0.6927 0.5229; neighbours 3 O at 1.75–1.86 Å
O ×4 at 0.2169 0.6965 0.4417; neighbours 1 Ti at 1.68 Å, 1 Ca at 2.28 Å
O ×4 at 0.5535 0.5423 0.6559; neighbours 1 As at 1.68 Å, 1 Ti at 1.95 Å
O ×4 at 0.5399 0.8797 0.6372; neighbours 1 As at 1.66 Å, 2 Ca at 2.32–2.49 Å
O ×4 at 0.6911 0.7086 0.9184; neighbours 2 As at 1.74–1.86 Å, 1 Ca at 2.55 Å
O ×4 at 0.9135 0.8909 0.1797; neighbours 1 As at 1.75 Å, 1 Ti at 1.94 Å, 1 Ca at 2.66 Å
O ×4 at 0.3290 0.7838 0.2482; neighbours 1 As at 1.68 Å, 1 Ti at 2.10 Å, 1 Ca at 2.46 Å
O ×4 at 0.0095 0.6170 0.1118; neighbours 1 As at 1.76 Å, 1 Ti at 1.91 Å, 1 Ca at 2.40 Å
Volume 146.9 Å³ per formula unit, formation energy -2.332 eV/atom

WO3
Space group Pna2_1 (No. 33), 16 atoms in the conventional cell
Cell: a = 5.473 Å, b = 5.327 Å, c = 7.257 Å
W ×4 at 0.5697 0.9945 0.0019; neighbours 6 O at 1.76–2.15 Å
O ×4 at 0.7562 0.2205 0.5353; neighbours 2 W at 1.76–2.13 Å
O ×4 at 0.3013 0.2835 0.9631; neighbours 2 W at 1.76–2.15 Å
O ×4 at 0.9910 0.5684 0.7496; neighbours 2 W at 1.87–1.91 Å
Volume 52.9 Å³ per formula unit, formation energy −2.203 eV/atom